## K2LiNbO4 polymorphs (calculated, from a machine-learned potential, ±7 meV/atom)

1) P2_1/c, 128.9 Å³ per formula unit, energy above the lowest 0 meV/atom
   K: 6 to 7 O at 2.54–3.21 Å
   Li: 4 O at 1.92–2.18 Å
   Nb: 4 O at 1.84–1.87 Å
   O: 1 Nb at 1.84–1.87 Å, 1 Li at 1.92–2.18 Å, 3 to 4 K at 2.54–3.21 Å
2) P1, 132.7 Å³ per formula unit, energy above the lowest 66 meV/atom
   K: 6 to 8 O at 2.54–3.51 Å
   Li: 4 O at 1.84–2.37 Å
   Nb: 4 O at 1.80–1.91 Å
   O: 1 Nb at 1.80–1.91 Å, 2 to 4 K at 2.54–3.51 Å, 0 to 2 Li at 1.84–2.37 Å

---

## K2LiNd4Nb2O12 polymorphs

1) P1, 310.6 Å³ per formula unit, energy above the lowest 81 meV/atom; a = 5.757 Å, b = 6.764 Å, c = 8.871 Å, α = 105.2 °, β = 93.6 °, γ = 109.2 °
   K: 8 to 9 O at 2.63–3.50 Å
   Li: 3 O at 1.79–1.93 Å
   Nd: 6 to 8 O at 2.23–3.10 Å
   Nb: 5 O at 1.83–2.15 Å
   O: 0 to 1 Nb at 1.83–2.15 Å, 1 to 4 Nd at 2.23–3.10 Å, 0 to 3 K at 2.63–3.50 Å, 0 to 1 Li at 1.79–1.93 Å

2) P1, 300.3 Å³ per formula unit, energy above the lowest 0 meV/atom; a = 5.697 Å, b = 6.875 Å, c = 8.673 Å, α = 102.6 °, β = 90.0 °, γ = 114.5 °
   K: 7 to 9 O at 2.64–3.50 Å
   Li: 6 O at 1.92–2.23 Å
   Nd: 7 to 8 O at 2.28–2.64 Å
   Nb: 5 O at 1.84–2.06 Å
   O: 0 to 1 Nb at 1.84–2.06 Å, 1 to 4 Nd at 2.28–2.64 Å, 0 to 3 K at 2.64–3.50 Å, 0 to 1 Li at 1.92–2.23 Å

3) Cm, 298.3 Å³ per formula unit, energy above the lowest 56 meV/atom; a = 12.484 Å, b = 5.672 Å, c = 8.720 Å, β = 104.9 °
   K: 9 O at 2.56–3.49 Å
   Li: 4 O at 2.06–2.07 Å
   Nd: 7 to 8 O at 2.32–2.68 Å
   Nb: 5 O at 1.82–2.03 Å
   O: 0 to 1 Nb at 1.82–2.03 Å, 1 to 4 Nd at 2.32–2.68 Å, 0 to 3 K at 2.56–3.49 Å, 0 to 1 Li at 2.06–2.07 Å

4) Cm, 299.0 Å³ per formula unit, energy above the lowest 51 meV/atom; a = 12.657 Å, b = 5.658 Å, c = 8.549 Å, β = 102.4 °
   K: 9 O at 2.51–3.28 Å
   Li: 3 O at 1.91 Å
   Nd: 7 to 8 O at 2.25–2.76 Å
   Nb: 5 O at 1.86–2.02 Å
   O: 0 to 1 Nb at 1.86–2.02 Å, 1 to 4 Nd at 2.25–2.76 Å, 0 to 3 K at 2.51–3.28 Å, 0 to 1 Li at 1.91 Å

5) P1, 302.2 Å³ per formula unit, energy above the lowest 49 meV/atom; a = 5.734 Å, b = 6.942 Å, c = 8.619 Å, α = 103.9 °, β = 90.2 °, γ = 114.0 °
   K: 7 to 9 O at 2.51–3.46 Å
   Li: 3 O at 1.78–1.82 Å
   Nd: 7 to 8 O at 2.27–2.93 Å
   Nb: 5 O at 1.86–2.13 Å
   O: 0 to 1 Nb at 1.86–2.13 Å, 1 to 4 Nd at 2.27–2.93 Å, 0 to 3 K at 2.51–3.46 Å, 0 to 1 Li at 1.78–1.82 Å

6) Cm, 300.3 Å³ per formula unit, energy above the lowest 0 meV/atom; a = 12.516 Å, b = 5.697 Å, c = 8.674 Å, β = 103.8 °
   K: 7 to 9 O at 2.64–3.49 Å
   Li: 6 O at 1.92–2.21 Å
   Nd: 7 to 8 O at 2.29–2.64 Å
   Nb: 5 O at 1.84–2.06 Å
   O: 0 to 1 Nb at 1.84–2.06 Å, 1 to 4 Nd at 2.29–2.64 Å, 0 to 1 Li at 1.92–2.21 Å, 0 to 3 K at 2.64–3.49 Å

---

## K2MgCo2O4 polymorphs

a) Cm, 127.9 Å³ per formula unit, energy above the lowest 28 meV/atom; a = 10.961 Å, b = 3.240 Å, c = 8.512 Å, β = 122.2 °
   K: 7 O at 2.67–3.21 Å
   Mg: 4 O at 1.90–2.08 Å
   Co: 4 O at 1.88–2.12 Å
   O: 2 Co at 1.88–2.12 Å, 0 to 2 Mg at 1.90–2.08 Å, 2 to 5 K at 2.67–3.21 Å

b) P-4m2, 114.2 Å³ per formula unit, energy above the lowest 280 meV/atom; a = 3.815 Å, c = 7.847 Å
   K: 9 O at 2.78–2.92 Å
   Mg: 4 O at 2.16 Å
   Co: 5 O at 2.06–2.11 Å
   O: 1 to 4 Co at 2.06–2.11 Å, 4 to 5 K at 2.78–2.92 Å, 0 to 2 Mg at 2.16 Å

c) Cm, 139.0 Å³ per formula unit, energy above the lowest 66 meV/atom; a = 10.688 Å, b = 3.440 Å, c = 7.655 Å, β = 99.0 °
   K: 6 to 7 O at 2.61–3.27 Å
   Mg: 4 O at 1.91–2.07 Å
   Co: 3 to 4 O at 1.76–2.10 Å
   O: 1 to 2 Co at 1.76–2.10 Å, 0 to 2 Mg at 1.91–2.07 Å, 1 to 5 K at 2.61–3.27 Å

d) P1, 167.6 Å³ per formula unit, energy above the lowest 85 meV/atom; a = 5.524 Å, b = 5.845 Å, c = 6.075 Å, α = 77.7 °, β = 71.3 °, γ = 65.0 °
   K: 4 to 5 O at 2.59–3.26 Å
   Mg: 4 O at 1.91–2.08 Å
   Co: 3 O at 1.76–1.96 Å
   O: 1 to 2 Co at 1.76–1.96 Å, 1 Mg at 1.91–2.08 Å, 2 to 3 K at 2.59–3.26 Å

e) P1, 145.1 Å³ per formula unit, energy above the lowest 21 meV/atom; a = 3.335 Å, b = 6.285 Å, c = 7.653 Å, α = 102.6 °, β = 102.1 °, γ = 104.9 °
   K: 6 O at 2.61–3.16 Å
   Mg: 4 O at 1.96–2.02 Å
   Co: 3 to 4 O at 1.78–2.04 Å
   O: 1 to 2 Co at 1.78–2.04 Å, 2 to 4 K at 2.61–3.16 Å, 0 to 2 Mg at 1.96–2.02 Å

f) P1, 133.9 Å³ per formula unit, energy above the lowest 0 meV/atom; a = 5.252 Å, b = 5.367 Å, c = 6.048 Å, α = 70.8 °, β = 64.7 °, γ = 61.6 °
   K: 7 O at 2.64–3.42 Å
   Mg: 4 O at 1.92–1.98 Å
   Co: 3 to 4 O at 1.81–2.02 Å
   O: 1 to 2 Co at 1.81–2.02 Å, 1 Mg at 1.92–1.98 Å, 2 to 6 K at 2.64–3.42 Å

g) Cm, 121.0 Å³ per formula unit, energy above the lowest 4 meV/atom; a = 14.534 Å, b = 3.189 Å, c = 5.231 Å, β = 93.1 °
   K: 6 O at 2.62–2.90 Å
   Mg: 5 O at 2.11–2.27 Å
   Co: 4 O at 1.95–2.04 Å
   O: 2 Co at 1.95–2.04 Å, 0 to 2 Mg at 2.11–2.27 Å, 2 to 4 K at 2.62–2.90 Å

h) P1, 134.9 Å³ per formula unit, energy above the lowest 6 meV/atom; a = 3.323 Å, b = 5.950 Å, c = 6.827 Å, α = 91.7 °, β = 91.6 °, γ = 90.3 °
   K: 6 O at 2.67–2.93 Å
   Mg: 4 O at 1.94–1.99 Å
   Co: 3 to 4 O at 1.79–2.05 Å
   O: 1 to 2 Co at 1.79–2.05 Å, 3 K at 2.67–2.93 Å, 0 to 2 Mg at 1.94–1.99 Å

---

## K2MgFe4P6O16F12 polymorphs

a) P1, 540.3 Å³ per formula unit, relative energy 52 meV/atom
   K: 5 to 6 O at 2.68–3.53 Å, 5 to 6 F at 2.71–3.35 Å
   Mg: 3 F at 1.87–2.04 Å, 3 O at 2.03–2.11 Å
   Fe: 2 F at 1.92–2.24 Å, 4 O at 1.96–2.25 Å
   P: 2 to 3 O at 1.46–1.52 Å, 1 to 2 F at 1.53–1.65 Å
   O: 1 P at 1.46–1.52 Å, 0 to 1 Mg at 2.03–2.11 Å, 1 Fe at 1.96–2.25 Å, 0 to 1 K at 2.68–3.53 Å
   F: 0 to 2 Fe at 1.92–2.24 Å, 0 to 2 K at 2.71–3.35 Å, 0 to 1 Mg at 1.87–2.04 Å, 0 to 1 P at 1.53–1.65 Å
b) P1, 528.3 Å³ per formula unit, relative energy 35 meV/atom
   K: 6 F at 2.67–3.36 Å, 5 O at 2.70–3.30 Å
   Mg: 1 F at 1.84 Å, 4 O at 1.93–2.28 Å
   Fe: 1 to 2 F at 1.88–2.13 Å, 4 O at 1.95–2.27 Å
   P: 2 to 3 O at 1.47–1.52 Å, 1 to 2 F at 1.54–1.58 Å
   O: 1 P at 1.47–1.52 Å, 0 to 2 Fe at 1.95–2.27 Å, 0 to 1 Mg at 1.93–2.28 Å, 0 to 1 K at 2.70–3.30 Å
   F: 0 to 2 Fe at 1.88–2.13 Å, 0 to 1 Mg at 1.84 Å, 0 to 1 P at 1.54–1.58 Å, 0 to 2 K at 2.67–3.36 Å
c) P-1, 524.0 Å³ per formula unit, relative energy 0 meV/atom
   K: 6 F at 2.68–3.41 Å, 6 O at 2.69–3.53 Å
   Mg: 2 F at 2.00 Å, 4 O at 2.02–2.07 Å
   Fe: 2 F at 1.92–2.23 Å, 4 O at 1.96–2.27 Å
   P: 2 to 3 O at 1.48–1.52 Å, 1 to 2 F at 1.53–1.58 Å
   O: 1 P at 1.48–1.52 Å, 0 to 1 Mg at 2.02–2.07 Å, 1 Fe at 1.96–2.27 Å, 0 to 1 K at 2.69–3.53 Å
   F: 0 to 1 Mg at 2.00 Å, 0 to 2 Fe at 1.92–2.23 Å, 0 to 1 P at 1.53–1.58 Å, 0 to 2 K at 2.68–3.41 Å

---

## K2MgGd2Mo4O16 polymorphs (±4 kcal/mol)

1) P1, 332.4 Å³ per formula unit, energy above the lowest 0.0 kcal/mol; a = 7.433 Å, b = 7.713 Å, c = 7.717 Å, α = 118.1 °, β = 94.7 °, γ = 114.7 °
   K: 10 O at 2.61–3.36 Å
   Gd: 8 O at 2.28–2.97 Å
   Mg: 5 O at 1.97–2.00 Å
   Mo: 5 to 6 O at 1.73–2.43 Å
   O: 1 to 2 Mo at 1.73–2.43 Å, 0 to 1 Mg at 1.97–2.00 Å, 0 to 2 K at 2.61–3.36 Å, 0 to 2 Gd at 2.28–2.97 Å

2) P1, 319.9 Å³ per formula unit, energy above the lowest 8.3 kcal/mol; a = 7.507 Å, b = 7.561 Å, c = 7.598 Å, α = 91.7 °, β = 117.8 °, γ = 117.9 °
   K: 10 O at 2.50–3.53 Å
   Gd: 8 O at 2.28–2.64 Å
   Mg: 5 O at 2.02–2.25 Å
   Mo: 6 O at 1.77–2.32 Å
   O: 1 to 2 Mo at 1.77–2.32 Å, 0 to 1 Mg at 2.02–2.25 Å, 1 to 2 K at 2.50–3.53 Å, 0 to 2 Gd at 2.28–2.64 Å

3) P1, 341.6 Å³ per formula unit, energy above the lowest 33.5 kcal/mol; a = 7.369 Å, b = 7.484 Å, c = 7.970 Å, α = 112.7 °, β = 95.2 °, γ = 117.1 °
   K: 10 to 12 O at 2.67–3.43 Å
   Gd: 7 O at 2.15–2.55 Å
   Mg: 4 O at 1.89–1.93 Å
   Mo: 6 O at 1.72–2.69 Å
   O: 1 to 2 Mo at 1.72–2.69 Å, 0 to 2 K at 2.67–3.43 Å, 0 to 2 Gd at 2.15–2.55 Å, 0 to 1 Mg at 1.89–1.93 Å

---

## K2MgH8S2O12 polymorphs (±7 meV/atom)

A) C2/c, 270.2 Å³ per formula unit, energy above the lowest 0 meV/atom; a = 21.906 Å, b = 9.422 Å, c = 11.764 Å, β = 117.1 °
   K: 9 to 10 O at 2.66–3.27 Å
   Mg: 6 O at 2.01–2.08 Å
   H: 1 O at 0.97 Å
   S: 4 O at 1.46–1.48 Å
   O: 0 to 1 S at 1.46–1.48 Å, 1 to 2 K at 2.66–3.27 Å, 0 to 1 Mg at 2.01–2.08 Å, 0 to 2 H at 0.97 Å

B) C2, 270.5 Å³ per formula unit, energy above the lowest 0 meV/atom; a = 11.782 Å, b = 9.422 Å, c = 9.789 Å, β = 95.3 °
   K: 9 to 10 O at 2.65–3.28 Å
   Mg: 6 O at 2.01–2.09 Å
   H: 1 O at 0.97 Å
   S: 4 O at 1.46–1.49 Å
   O: 0 to 1 S at 1.46–1.49 Å, 0 to 1 Mg at 2.01–2.09 Å, 1 to 2 K at 2.65–3.28 Å, 0 to 2 H at 0.97 Å

C) P2_1/c, 269.7 Å³ per formula unit, energy above the lowest 0 meV/atom; a = 9.790 Å, b = 9.432 Å, c = 11.731 Å, β = 95.2 °
   K: 9 to 11 O at 2.65–3.54 Å
   Mg: 6 O at 2.01–2.08 Å
   H: 1 O at 0.98 Å
   S: 4 O at 1.46–1.48 Å
   O: 0 to 1 S at 1.46–1.48 Å, 1 to 2 K at 2.65–3.54 Å, 0 to 1 Mg at 2.01–2.08 Å, 0 to 2 H at 0.98 Å

D) P1, 279.6 Å³ per formula unit, energy above the lowest 41 meV/atom; a = 7.576 Å, b = 8.068 Å, c = 9.277 Å, α = 85.5 °, β = 83.5 °, γ = 84.2 °
   K: 9 to 11 O at 2.63–3.55 Å
   Mg: 5 O at 1.91–2.10 Å
   H: 1 O at 0.97–0.99 Å
   S: 4 O at 1.45–1.49 Å
   O: 0 to 2 H at 0.97–0.99 Å, 1 to 2 K at 2.63–3.55 Å, 0 to 1 Mg at 1.91–2.10 Å, 0 to 1 S at 1.45–1.49 Å